Relaxed crystal structures (computed, machine-learned potential, ±6 kJ/mol per atom)

### Ac3Ti
Space group I4/mmm (No. 139), 8 atoms in the conventional cell
Cell: a = 5.230 Å, c = 10.484 Å
Ac ×4 at 0.5000 0.0000 0.7500; neighbours 14 Ac at 3.70–5.24 Å, 4 Ti at 3.70 Å
Ac ×2 at 0.0000 0.0000 0.5000; neighbours 4 Ti at 3.70 Å, 12 Ac at 3.70–5.23 Å
Ti ×2 at 0.5000 0.5000 0.5000; neighbours 12 Ac at 3.70 Å
Volume 143.4 Å³ per formula unit, formation energy 143 kJ/mol
Same arrangement of atoms: MgNd3, Sm3Zr, La3Zn, Ce3Cr

---

### Na3WN3
Space group Cc (No. 9), 56 atoms in the conventional cell
Cell: a = 13.653 Å, b = 10.981 Å, c = 6.356 Å, β = 117.03 °
Na ×4 at 0.8856 0.9644 0.3976; neighbours 4 N at 2.41–2.63 Å
Na ×4 at 0.1378 0.0211 0.8649; neighbours 5 N at 2.46–2.82 Å
Na ×4 at 0.3773 0.0190 0.6897; neighbours 5 N at 2.34–2.87 Å
Na ×4 at 0.6193 0.0151 0.9277; neighbours 4 N at 2.33–2.55 Å
Na ×4 at 0.5057 0.2112 0.4675; neighbours 4 N at 2.42–2.60 Å
Na ×4 at 0.2658 0.7359 0.4657; neighbours 4 N at 2.48–2.65 Å
W ×4 at 0.2485 0.7597 0.9227; neighbours 4 N at 1.82–1.94 Å
W ×4 at 0.5011 0.7371 0.4934; neighbours 4 N at 1.82–1.95 Å
N ×4 at 0.6503 0.3037 0.0530; neighbours 2 W at 1.93–1.95 Å, 3 Na at 2.48–2.82 Å
N ×4 at 0.3956 0.2783 0.6666; neighbours 2 W at 1.92–1.94 Å, 3 Na at 2.48–2.87 Å
N ×4 at 0.2577 0.8893 0.7553; neighbours 1 W at 1.82 Å, 5 Na at 2.34–2.68 Å
N ×4 at 0.4633 0.6332 0.6680; neighbours 1 W at 1.82 Å, 5 Na at 2.41–2.65 Å
N ×4 at 0.4965 0.8922 0.5906; neighbours 1 W at 1.82 Å, 5 Na at 2.43–2.60 Å
N ×4 at 0.7004 0.1296 0.7254; neighbours 1 W at 1.82 Å, 5 Na at 2.33–2.57 Å
Volume 106.1 Å³ per formula unit, formation energy -303 kJ/mol

YbAc3 polymorphs (±3 kJ/mol)

a) Pm-3m, 168.3 Å³ per formula unit, energy above the lowest 0.0 kJ/mol; a = 5.522 Å
   Ac (0.500, 0.000, 0.000): 4 Yb at 3.90 Å, 8 Ac at 3.90 Å
   Yb (0.500, 0.500, 0.500): 12 Ac at 3.90 Å

b) I4/mmm, 169.2 Å³ per formula unit, energy above the lowest 2.2 kJ/mol; a = 5.532 Å, c = 11.055 Å
   Ac (0.500, 0.000, 0.750): 4 Yb at 3.91 Å, 8 Ac at 3.91 Å
   Ac (0.500, 0.500, 0.000): 8 Ac at 3.91 Å, 4 Yb at 3.91 Å
   Yb (0.500, 0.500, 0.500): 12 Ac at 3.91 Å

c) P6_3/mmc, 169.8 Å³ per formula unit, energy above the lowest 3.9 kJ/mol; a = 7.884 Å, c = 6.309 Å
   Ac (0.335, 0.168, 0.750): 4 Yb at 3.88–3.94 Å, 8 Ac at 3.90–3.96 Å
   Yb (0.667, 0.333, 0.250): 12 Ac at 3.88–3.94 Å